Relaxed crystal structure (calculated, from a machine-learned potential, ±3 kJ/mol per atom)

LiCrVP2O8F2
Space group P1 (No. 1), 15 atoms in the conventional cell
Cell: a = 5.198 Å, b = 6.210 Å, c = 7.542 Å, α = 101.85 °, β = 107.65 °, γ = 107.34 °
Li ×1 at 0.5881 0.7479 0.4118; neighbours 2 F at 1.82–1.89 Å, 2 O at 2.08–2.13 Å
V ×1 at 0.8614 0.9939 0.1248; neighbours 6 O at 1.79–2.09 Å
Cr ×1 at 0.9627 0.4838 0.5163; neighbours 2 F at 1.81–1.83 Å, 3 O at 1.92–2.03 Å
P ×1 at 0.4629 0.2818 0.0790; neighbours 3 O at 1.50–1.53 Å, 1 P at 2.17 Å
P ×1 at 0.4498 0.5673 0.9562; neighbours 3 O at 1.49–1.56 Å, 1 P at 2.17 Å
O ×1 at 0.1387 0.0921 0.3666; neighbours 1 O at 1.45 Å, 1 V at 1.79 Å
O ×1 at 0.6127 0.4226 0.2986; neighbours 1 P at 1.53 Å, 1 Cr at 1.92 Å, 1 Li at 2.08 Å
O ×1 at 0.1526 0.1162 0.0225; neighbours 1 P at 1.50 Å, 1 V at 1.93 Å
O ×1 at 0.4683 0.7698 0.1218; neighbours 1 P at 1.54 Å, 1 V at 2.09 Å, 1 Li at 2.13 Å
O ×1 at 0.6556 0.1719 0.0091; neighbours 1 P at 1.53 Å, 1 V at 1.91 Å
O ×1 at 0.7507 0.6908 0.9446; neighbours 1 P at 1.56 Å, 1 V at 1.88 Å
O ×1 at 0.1951 0.4705 0.7632; neighbours 1 P at 1.49 Å, 1 Cr at 1.92 Å
O ×1 at 0.8931 0.1377 0.3929; neighbours 1 O at 1.45 Å, 1 V at 1.97 Å, 1 Cr at 2.03 Å
F ×1 at 0.9201 0.7614 0.6131; neighbours 1 Cr at 1.83 Å, 1 Li at 1.89 Å
F ×1 at 0.2326 0.6035 0.4196; neighbours 1 Cr at 1.81 Å, 1 Li at 1.82 Å
Volume 209.4 Å³ per formula unit, formation energy -3129 kJ/mol